BaYQ5 in C2/c (No. 15): Q = Cl, Br and I (calculated, from a machine-learned potential, ±3 kJ/mol per atom)

BaYCl5: a 11.575 Å; b 8.206 Å; c 10.344 Å; β 112.4 °; Q–Y distance 2.57 Å; formation energy −1843 kJ/mol. BaYBr5: a 12.033 Å; b 8.369 Å; c 10.968 Å; β 112.4 °; Q–Y distance 2.72 Å; formation energy −1526 kJ/mol. BaYI5: a 13.010 Å; b 9.012 Å; c 11.766 Å; β 112.3 °; Q–Y distance 2.95 Å; formation energy −1172 kJ/mol.

Crystal structures of BaMgCu2YO5 (±1.5 kcal/mol)

A) P1, 149.2 Å³ per formula unit, relative energy 0.0 kcal/mol; a = 3.568 Å, b = 6.176 Å, c = 7.141 Å, α = 82.8 °, β = 78.7 °, γ = 76.1 °
   Ba: 7 O at 2.48–3.36 Å
   Y: 6 O at 2.20–2.33 Å
   Mg: 4 O at 1.96–2.23 Å
   Cu: 2 to 4 O at 1.82–2.09 Å
   O: 0 to 2 Mg at 1.96–2.23 Å, 0 to 2 Y at 2.20–2.33 Å, 1 to 2 Ba at 2.48–3.36 Å, 0 to 2 Cu at 1.82–2.09 Å

B) Cm, 133.2 Å³ per formula unit, relative energy 8.2 kcal/mol; a = 5.544 Å, b = 5.496 Å, c = 8.996 Å, β = 103.5 °
   Ba: 8 O at 2.81–2.99 Å
   Y: 8 O at 2.26–3.09 Å
   Mg: 5 O at 1.90–2.18 Å
   Cu: 4 O at 1.95–1.96 Å
   O: 0 to 2 Cu at 1.95–1.96 Å, 0 to 2 Mg at 1.90–2.18 Å, 0 to 2 Y at 2.26–3.09 Å, 0 to 4 Ba at 2.81–2.99 Å

C) Cm, 131.9 Å³ per formula unit, relative energy 2.7 kcal/mol; a = 18.217 Å, b = 3.934 Å, c = 3.696 Å, β = 95.2 °
   Ba: 9 O at 2.68–3.25 Å
   Y: 6 O at 2.22–2.36 Å
   Mg: 4 O at 1.96–2.07 Å
   Cu: 4 to 5 O at 1.95–2.30 Å
   O: 0 to 2 Mg at 1.96–2.07 Å, 1 to 2 Cu at 1.95–2.30 Å, 0 to 4 Ba at 2.68–3.25 Å, 0 to 2 Y at 2.22–2.36 Å